Polymorphs of Mg3C (computed, ±7 meV/atom)

a) P2_1/m, 64.6 Å³ per formula unit, relative energy 0 meV/atom; a = 6.024 Å, b = 3.299 Å, c = 6.787 Å, β = 106.8 °
   Mg (0.450, 0.750, 0.688): 2 C at 2.33 Å, 11 Mg at 2.69–3.30 Å
   Mg (0.892, 0.750, 0.640): 2 C at 2.28 Å, 11 Mg at 2.78–3.30 Å
   Mg (0.810, 0.750, 0.033): 3 C at 2.29–2.66 Å, 10 Mg at 2.69–3.30 Å
   C (0.266, 0.750, 0.212): 7 Mg at 2.28–2.66 Å

b) I4mm, 90.1 Å³ per formula unit, relative energy 49 meV/atom; a = 4.138 Å, c = 10.522 Å
   Mg (0.500, 0.000, 0.703): 2 C at 2.14 Å, 8 Mg at 2.93–3.36 Å
   Mg (0.000, 0.000, 0.951): 1 C at 2.09 Å, 8 Mg at 3.33–3.36 Å
   C (0.500, 0.500, 0.649): 5 Mg at 2.09–2.14 Å